Crystal structures (calculated, ±0.04 eV/atom)

### Pu2TeO2
Space group I4/mmm (No. 139), 10 atoms in the conventional cell
Cell: a = 3.969 Å, c = 12.584 Å
Pu ×4 at 0.5000 0.5000 0.8451; neighbours 4 O at 2.32 Å, 4 Te at 3.42 Å
Te ×2 at 0.0000 0.0000 0.0000; neighbours 8 Pu at 3.42 Å
O ×4 at 0.5000 0.0000 0.7500; neighbours 4 Pu at 2.32 Å
Volume 99.1 Å³ per formula unit, formation energy -2.987 eV/atom
Same arrangement of atoms: Gd2TeO2, Yb2TeO2

---

### YbPuO3
Space group Pm-3m (No. 221), 5 atoms in the conventional cell
Cell: a = 4.320 Å
Yb ×1 at 0.0000 0.0000 0.0000; neighbours 12 O at 3.05 Å
Pu ×1 at 0.5000 0.5000 0.5000; neighbours 6 O at 2.16 Å
O ×3 at 0.5000 0.5000 0.0000; neighbours 2 Pu at 2.16 Å, 4 Yb at 3.05 Å
Volume 80.6 Å³ per formula unit, formation energy -3.033 eV/atom
Same arrangement of atoms: NaTiF3, RbWO3, SmSiO3, CaNiH3

---

### Rb2O
Space group P31m (No. 157), 9 atoms in the conventional cell
Cell: a = 7.301 Å, c = 4.477 Å
Rb ×3 at 0.7347 0.0000 0.8868; neighbours 4 O at 2.72–2.97 Å
Rb ×3 at 0.0000 0.4013 0.3896; neighbours 5 O at 2.93–3.31 Å
O ×2 at 0.3333 0.6667 0.8424; neighbours 9 Rb at 2.72–3.31 Å
O ×1 at 0.0000 0.0000 0.3902; neighbours 9 Rb at 2.93–2.97 Å
Volume 68.9 Å³ per formula unit, formation energy -1.086 eV/atom